Relaxed crystal structure (calculated, from a machine-learned potential, ±3 kJ/mol per atom)

Y2MnSi12O28
Space group Ibam (No. 72), 172 atoms in the conventional cell
Cell: a = 7.498 Å, b = 15.086 Å, c = 19.519 Å
Y ×8 at 0.0000 0.7294 0.7500; neighbours 8 O at 2.27–2.64 Å
Mn ×4 at 0.0000 0.5000 0.7500; neighbours 8 O at 2.14–2.65 Å
Si ×16 at 0.7411 0.5760 0.8515; neighbours 4 O at 1.59–1.64 Å
Si ×16 at 0.3514 0.3759 0.3513; neighbours 4 O at 1.59–1.65 Å
Si ×8 at 0.3209 0.1288 0.5000; neighbours 4 O at 1.60 Å
Si ×8 at 0.2361 0.3321 0.5000; neighbours 4 O at 1.60 Å
O ×16 at 0.9127 0.6093 0.8115; neighbours 1 Si at 1.59 Å, 1 Mn at 2.14 Å, 1 Y at 2.27 Å
O ×16 at 0.2638 0.2976 0.3088; neighbours 1 Si at 1.59 Å, 2 Y at 2.32–2.35 Å
O ×16 at 0.5634 0.6327 0.8299; neighbours 2 Si at 1.64 Å, 1 Y at 2.64 Å
O ×16 at 0.2852 0.4733 0.3276; neighbours 2 Si at 1.62 Å, 1 Mn at 2.65 Å
O ×16 at 0.2562 0.0756 0.4336; neighbours 2 Si at 1.60 Å
O ×16 at 0.3377 0.3681 0.4333; neighbours 2 Si at 1.60 Å
O ×8 at 0.2333 0.2258 0.5000; neighbours 2 Si at 1.60 Å
O ×8 at 0.0342 0.3661 0.5000; neighbours 2 Si at 1.60 Å
Volume 552.0 Å³ per formula unit, formation energy -13518 kJ/mol


Relaxed crystal structures (±0.03 eV/atom)

SrSmMn2O6
Space group Pmn2_1 (No. 31), 20 atoms in the conventional cell
Cell: a = 7.606 Å, b = 5.419 Å, c = 5.394 Å
Sr ×2 at 0.0000 0.2701 0.5023
Sm ×2 at 0.0000 0.7910 0.9910
Mn ×4 at 0.7497 0.2538 0.9997
O ×2 at 0.0000 0.2321 0.0485
O ×2 at 0.0000 0.7435 0.4232
O ×4 at 0.7217 0.9789 0.2290
O ×4 at 0.2887 0.4617 0.2888
Volume 111.2 Å³ per formula unit, formation energy −2.775 eV/atom

---

SrSm3Mn4O12
Space group P1 (No. 1), 20 atoms in the conventional cell
Cell: a = 5.362 Å, b = 5.576 Å, c = 7.593 Å, α = 90.01 °, β = 90.04 °, γ = 90.76 °
Sr ×1 at 0.4918 0.4569 0.4997
Sm ×1 at 0.9894 0.0549 0.0005
Sm ×1 at 0.5120 0.5600 0.0007
Sm ×1 at 0.0131 0.9424 0.5000
Mn ×1 at 0.4982 0.0021 0.7509
Mn ×1 at 0.0036 0.4982 0.7497
Mn ×1 at 0.0028 0.4990 0.2489
Mn ×1 at 0.4988 0.0030 0.2508
O ×1 at 0.7828 0.8048 0.2047
O ×1 at 0.2836 0.7052 0.2775
O ×1 at 0.2046 0.1845 0.2870
O ×1 at 0.7136 0.3010 0.1995
O ×1 at 0.2053 0.1867 0.7112
O ×1 at 0.7048 0.2888 0.8011
O ×1 at 0.7821 0.8012 0.7990
O ×1 at 0.2913 0.7181 0.7181
O ×1 at 0.5880 0.0081 0.5059
O ×1 at 0.0867 0.4744 0.9956
O ×1 at 0.4154 0.9820 0.9955
O ×1 at 0.9419 0.5256 0.5036
Volume 227.0 Å³ per formula unit, formation energy −2.884 eV/atom

---

MnSnO3
Space group P-1 (No. 2), 10 atoms in the conventional cell
Cell: a = 5.229 Å, b = 5.668 Å, c = 5.908 Å, α = 88.88 °, β = 80.33 °, γ = 77.84 °
Mn ×2 at 0.9163 0.6219 0.7715
Sn ×2 at 0.4625 0.2491 0.6120
O ×2 at 0.3352 0.0909 0.3606
O ×2 at 0.7528 0.4276 0.5358
O ×2 at 0.7906 0.6540 0.1148
Volume 84.4 Å³ per formula unit, formation energy −1.814 eV/atom

---

Mn5SnO8
Space group C2 (No. 5), 28 atoms in the conventional cell
Cell: a = 8.484 Å, b = 8.556 Å, c = 6.127 Å, β = 132.78 °
Mn ×2 at 0.5000 0.7402 0.0000
Mn ×4 at 0.4963 0.1229 0.2525
Mn ×4 at 0.2593 0.8791 0.2644
Sn ×2 at 0.5000 0.5136 0.5000
O ×4 at 0.2586 0.1458 0.7647
O ×4 at 0.4783 0.3759 0.7378
O ×4 at 0.5231 0.8752 0.7491
O ×4 at 0.7394 0.0990 0.7269
Volume 163.2 Å³ per formula unit, formation energy −1.993 eV/atom

---

Mn21Sn9O40
Space group C2 (No. 5), 140 atoms in the conventional cell
Cell: a = 19.679 Å, b = 8.744 Å, c = 13.925 Å, β = 134.83 °
Mn ×4 at 0.2514 0.6257 0.2504
Mn ×4 at 0.3039 0.8742 0.4529
Mn ×4 at 0.4501 0.1183 0.5501
Mn ×4 at 0.6504 0.1259 0.3506
Mn ×4 at 0.5014 0.8743 0.2560
Mn ×4 at 0.3988 0.3768 0.3480
Mn ×2 at 0.5000 0.7420 0.5000
Mn ×4 at 0.1987 0.3766 0.0470
Mn ×4 at 0.8991 0.8761 0.8480
Mn ×4 at 0.5494 0.6264 0.9487
Mn ×4 at 0.6495 0.6256 0.8477
Sn ×4 at 0.2004 0.2498 0.3002
Sn ×4 at 0.3011 0.0064 0.2021
Sn ×4 at 0.4012 0.4997 0.5979
Sn ×4 at 0.5994 0.2507 0.8999
Sn ×2 at 0.5000 0.0009 0.0000
O ×4 at 0.2557 0.3745 0.2509
O ×4 at 0.2501 0.8741 0.2525
O ×4 at 0.4546 0.3706 0.5465
O ×4 at 0.4963 0.6258 0.2453
O ×4 at 0.6516 0.3736 0.3503
O ×4 at 0.2967 0.6263 0.4438
O ×4 at 0.3035 0.1237 0.4550
O ×4 at 0.6485 0.8791 0.3502
O ×4 at 0.4478 0.8822 0.5519
O ×4 at 0.5036 0.1244 0.2550
O ×4 at 0.3945 0.5886 0.3418
O ×4 at 0.4008 0.1494 0.3511
O ×4 at 0.1966 0.1290 0.0436
O ×4 at 0.8957 0.6283 0.8451
O ×4 at 0.5516 0.8733 0.9474
O ×4 at 0.2028 0.6228 0.0538
O ×4 at 0.5485 0.3793 0.9525
O ×4 at 0.9028 0.1231 0.8554
O ×4 at 0.6503 0.3753 0.8441
O ×4 at 0.6485 0.8738 0.8491
Volume 849.7 Å³ per formula unit, formation energy −1.979 eV/atom

---

Mn3SnO8
Space group R-3m (No. 166), 36 atoms in the conventional cell
Cell: a = 5.662 Å, c = 15.118 Å
Mn ×9 at 0.5000 0.5000 0.0000
Sn ×3 at 0.6667 0.3333 0.8333
O ×6 at 0.0000 0.0000 0.7314
O ×18 at 0.8196 0.6392 0.9282
Volume 139.9 Å³ per formula unit, formation energy −1.718 eV/atom
Same arrangement of atoms: Co3TeO8, Co3BiO8

---

MnSnO3
Space group R3c (No. 161), 30 atoms in the conventional cell
Cell: a = 5.356 Å, c = 13.978 Å
Mn ×6 at 0.3333 0.6667 0.8012
Sn ×6 at 0.0000 0.0000 0.8521
O ×18 at 0.0502 0.6949 0.9211
Volume 57.9 Å³ per formula unit, formation energy −2.026 eV/atom
Same arrangement of atoms: NaCdF3, NaCaH3, ZnGeO3, LiNbO3

---

Mn3SnO8
Space group P4_332 (No. 212), 48 atoms in the conventional cell
Cell: a = 8.235 Å
Mn ×12 at 0.1109 0.1391 0.6250
Sn ×4 at 0.1250 0.8750 0.3750
O ×24 at 0.0928 0.1247 0.3947
O ×8 at 0.1194 0.6194 0.8806
Volume 139.6 Å³ per formula unit, formation energy −1.724 eV/atom
Same arrangement of atoms: Mn3BiO8, NiMn3O8